Relaxed crystal structures (computed, from a machine-learned potential, ±0.05 eV/atom)

### ZrP
Space group P6_3/mmc (No. 194), 8 atoms in the conventional cell
Cell: a = 3.678 Å, c = 12.500 Å
Zr ×4 at 0.3333 0.6667 0.3838
P ×2 at 0.6667 0.3333 0.2500
P ×2 at 0.0000 0.0000 0.5000
Volume 36.6 Å³ per formula unit, formation energy -1.530 eV/atom

### LiFe2P3O10
Space group P2_1/m (No. 11), 32 atoms in the conventional cell
Cell: a = 4.584 Å, b = 8.516 Å, c = 9.000 Å, β = 96.96 °
Li ×2 at 0.5000 0.0000 0.5000
Fe ×4 at 0.4620 0.0667 0.1669
P ×2 at 0.1675 0.2500 0.6765
P ×2 at 0.1033 0.7500 0.0346
P ×2 at 0.0391 0.2500 0.3590
O ×4 at 0.7828 0.6020 0.6544
O ×4 at 0.3401 0.3990 0.6830
O ×2 at 0.9371 0.2500 0.7912
O ×2 at 0.9441 0.2500 0.5268
O ×2 at 0.2564 0.7500 0.7362
O ×2 at 0.8018 0.7500 0.9460
O ×4 at 0.2756 0.6009 0.0139
Volume 174.4 Å³ per formula unit, formation energy -2.353 eV/atom

### MgMo2W2Te4S4
Space group Cm (No. 8), 26 atoms in the conventional cell
Cell: a = 5.779 Å, b = 3.337 Å, c = 38.957 Å, β = 92.78 °
Mg ×2 at 0.8927 0.0000 0.3777
Te ×2 at 0.3306 0.0000 0.7008
Te ×2 at 0.4461 0.0000 0.0514
Te ×2 at 0.4776 0.0000 0.1475
Te ×2 at 0.2991 0.0000 0.6044
Mo ×2 at 0.7952 0.0000 0.0994
Mo ×2 at 0.2612 0.0000 0.4844
W ×2 at 0.5212 0.0000 0.2690
W ×2 at 0.9815 0.0000 0.6526
S ×2 at 0.8672 0.0000 0.3077
S ×2 at 0.9152 0.0000 0.4459
S ×2 at 0.9404 0.0000 0.5229
S ×2 at 0.8419 0.0000 0.2304
Volume 375.1 Å³ per formula unit, formation energy -0.436 eV/atom

### CaFe6O4F8
Space group P1 (No. 1), 19 atoms in the conventional cell
Cell: a = 5.621 Å, b = 5.687 Å, c = 7.649 Å, α = 74.45 °, β = 76.29 °, γ = 70.41 °
Ca ×1 at 0.2753 0.8054 0.5127
Fe ×1 at 0.6285 0.6450 0.8500
Fe ×1 at 0.2851 0.2421 0.7174
Fe ×1 at 0.8091 0.6655 0.2715
Fe ×1 at 0.3605 0.3637 0.1523
Fe ×1 at 0.7819 0.1778 0.4993
Fe ×1 at 0.9914 0.0093 0.0052
O ×1 at 0.0474 0.3494 0.3415
O ×1 at 0.5597 0.9599 0.6499
O ×1 at 0.2904 0.6990 0.9957
O ×1 at 0.7042 0.3134 0.0073
F ×1 at 0.0117 0.5645 0.6895
F ×1 at 0.5111 0.9836 0.2826
F ×1 at 0.9814 0.9017 0.3216
F ×1 at 0.2449 0.2148 0.9913
F ×1 at 0.5487 0.4690 0.6688
F ×1 at 0.7706 0.7778 0.0008
F ×1 at 0.4996 0.4741 0.3386
F ×1 at 0.0213 0.0611 0.7039
Volume 219.0 Å³ per formula unit, formation energy -2.260 eV/atom

### Co2BO4
Space group Pnma (No. 62), 28 atoms in the conventional cell
Cell: a = 9.146 Å, b = 2.952 Å, c = 9.196 Å
Co ×4 at 0.6191 0.2500 0.4434
Co ×4 at 0.6051 0.2500 0.8141
B ×4 at 0.6696 0.2500 0.1338
O ×4 at 0.0025 0.2500 0.8892
O ×4 at 0.7393 0.2500 0.2668
O ×4 at 0.5246 0.2500 0.1241
O ×4 at 0.7525 0.2500 0.0046
Volume 62.1 Å³ per formula unit, formation energy -1.803 eV/atom

### Ti2FeAl
Space group F-43m (No. 216), 16 atoms in the conventional cell
Cell: a = 6.146 Å
Ti ×4 at 0.0000 0.0000 0.0000
Ti ×4 at 0.2500 0.7500 0.2500
Al ×4 at 0.7500 0.7500 0.2500
Fe ×4 at 0.0000 0.5000 0.0000
Volume 58.0 Å³ per formula unit, formation energy -0.201 eV/atom